Crystal structures (computed, machine-learned potential, ±0.03 eV/atom)

Na3NiF6
Space group I4/mmm (No. 139), 20 atoms in the conventional cell
Cell: a = 5.527 Å, c = 8.200 Å
Na ×4 at 0.5000 0.0000 0.7500; neighbours 12 F at 2.77–2.84 Å
Na ×2 at 0.5000 0.5000 0.0000; neighbours 6 F at 2.12–2.14 Å
Ni ×2 at 0.5000 0.5000 0.5000; neighbours 6 F at 1.79–1.96 Å
F ×4 at 0.5000 0.5000 0.7390; neighbours 1 Ni at 1.96 Å, 5 Na at 2.14–2.77 Å
F ×8 at 0.2712 0.2712 0.5000; neighbours 1 Ni at 1.79 Å, 5 Na at 2.12–2.84 Å
Volume 125.3 Å³ per formula unit, formation energy −2.496 eV/atom

---

NaNiF3
Space group Cmcm (No. 63), 20 atoms in the conventional cell
Cell: a = 2.999 Å, b = 9.929 Å, c = 7.327 Å
Na ×4 at 0.0000 0.2542 0.2500; neighbours 8 F at 2.26–2.54 Å
Ni ×4 at 0.5000 0.5000 0.5000; neighbours 6 F at 1.98–2.01 Å
F ×4 at 0.5000 0.4239 0.2500; neighbours 2 Ni at 1.98 Å, 2 Na at 2.26 Å
F ×8 at 0.5000 0.1285 0.4416; neighbours 2 Ni at 2.01 Å, 3 Na at 2.40–2.54 Å
Volume 54.6 Å³ per formula unit, formation energy −2.584 eV/atom

---

NaNi4F10
Space group Pmm2 (No. 25), 15 atoms in the conventional cell
Cell: a = 3.960 Å, b = 6.486 Å, c = 8.465 Å
Na ×1 at 0.0000 0.0000 0.2643; neighbours 4 F at 2.15–2.38 Å
Ni ×1 at 0.5000 0.5000 0.7759; neighbours 5 F at 1.85–2.05 Å
Ni ×1 at 0.5000 0.0000 0.9408; neighbours 6 F at 1.91–2.18 Å
Ni ×1 at 0.0000 0.5000 0.4936; neighbours 6 F at 1.71–2.01 Å
Ni ×1 at 0.0000 0.0000 0.6578; neighbours 5 F at 1.94–1.99 Å
F ×1 at 0.5000 0.0000 0.6834; neighbours 3 Ni at 1.99–2.18 Å
F ×2 at 0.0000 0.2130 0.4929; neighbours 2 Ni at 1.86–1.96 Å, 1 Na at 2.38 Å
F ×2 at 0.5000 0.2939 0.9268; neighbours 2 Ni at 1.85–1.91 Å
F ×1 at 0.0000 0.0000 0.8866; neighbours 3 Ni at 1.94–2.03 Å
F ×1 at 0.0000 0.5000 0.7159; neighbours 3 Ni at 1.88–2.04 Å
F ×1 at 0.0000 0.5000 0.2915; neighbours 1 Ni at 1.71 Å
F ×1 at 0.5000 0.5000 0.5342; neighbours 3 Ni at 2.01–2.05 Å
F ×1 at 0.5000 0.0000 0.1667; neighbours 1 Ni at 1.91 Å, 2 Na at 2.15 Å
Volume 217.4 Å³ per formula unit, formation energy −2.072 eV/atom

---

Na3NiF6
Space group P2_1/c (No. 14), 20 atoms in the conventional cell
Cell: a = 5.357 Å, b = 5.704 Å, c = 9.264 Å, β = 123.91 °
Na ×4 at 0.7184 0.5640 0.7434; neighbours 7 F at 2.25–2.63 Å
Na ×2 at 0.5000 0.5000 0.0000; neighbours 6 F at 2.20–2.29 Å
Ni ×2 at 0.0000 0.5000 0.5000; neighbours 6 F at 1.81–1.98 Å
F ×4 at 0.7422 0.2178 0.4204; neighbours 1 Ni at 1.98 Å, 3 Na at 2.20–2.40 Å
F ×4 at 0.3189 0.3279 0.5436; neighbours 1 Ni at 1.81 Å, 4 Na at 2.24–2.63 Å
F ×4 at 0.1010 0.0562 0.2187; neighbours 1 Ni at 1.81 Å, 3 Na at 2.29–2.32 Å
Volume 117.4 Å³ per formula unit, formation energy −2.579 eV/atom

Crystal structure (±0.03 eV per atom)

### Na4NiP2O7F2
Space group Imma (No. 74), 64 atoms in the conventional cell
Cell: a = 7.015 Å, b = 14.890 Å, c = 7.730 Å
Na ×8 at 0.7500 0.4835 0.7500; neighbours 4 O at 2.39–2.44 Å, 2 F at 2.62 Å
Na ×8 at 0.0000 0.3612 0.4520; neighbours 2 F at 2.10–2.17 Å, 4 O at 2.29–3.00 Å
Ni ×4 at 0.7500 0.7500 0.2500; neighbours 2 F at 1.97 Å, 4 O at 2.06 Å
P ×8 at 0.0000 0.6526 0.9690; neighbours 4 O at 1.50–1.64 Å
O ×4 at 0.5000 0.2500 0.3712; neighbours 2 P at 1.64 Å, 2 Na at 3.00 Å
O ×8 at 0.5000 0.4152 0.3255; neighbours 1 P at 1.50 Å, 3 Na at 2.29–2.39 Å
O ×16 at 0.8199 0.6497 0.0783; neighbours 1 P at 1.52 Å, 1 Ni at 2.06 Å, 2 Na at 2.44–2.45 Å
F ×4 at 0.5000 0.2500 0.8661; neighbours 2 Ni at 1.97 Å, 2 Na at 2.17 Å
F ×4 at 0.0000 0.5000 0.5000; neighbours 6 Na at 2.10–2.62 Å
Volume 201.8 Å³ per formula unit, formation energy -40.47 eV per formula unit